Crystal structures (calculated, from a machine-learned potential, ±0.05 eV/atom)

Sm5Sb3H
Space group P6_3/mcm (No. 193), 18 atoms in the conventional cell
Cell: a = 9.089 Å, c = 6.347 Å
Sm ×6 at 0.7522 0.0000 0.7500; neighbours 2 H at 2.75 Å, 5 Sb at 3.10–3.42 Å, 4 Sm at 3.83 Å
Sm ×4 at 0.6667 0.3333 0.0000; neighbours 8 Sm at 3.17–3.83 Å, 6 Sb at 3.23 Å
Sb ×6 at 0.0000 0.6116 0.2500; neighbours 9 Sm at 3.10–3.42 Å
H ×2 at 0.0000 0.0000 0.0000; neighbours 6 Sm at 2.75 Å
Volume 227.0 Å³ per formula unit, formation energy -1.118 eV/atom

Sc2H5
Space group Pmmn (No. 59), 14 atoms in the conventional cell, origin choice 2
Cell: a = 3.323 Å, b = 5.996 Å, c = 5.703 Å
Sc ×2 at 0.2500 0.7500 0.0885; neighbours 10 H at 1.88–2.23 Å
Sc ×2 at 0.7500 0.7500 0.5748; neighbours 9 H at 1.89–2.06 Å
H ×2 at 0.2500 0.2500 0.7562; neighbours 3 Sc at 1.88 Å
H ×4 at 0.2500 0.4114 0.1071; neighbours 4 Sc at 2.03–2.22 Å
H ×4 at 0.7500 0.4087 0.5578; neighbours 4 Sc at 2.05–2.23 Å
Volume 56.8 Å³ per formula unit, formation energy -0.517 eV/atom

ScH3
Space group R3m (No. 160), 12 atoms in the conventional cell
Cell: a = 3.299 Å, c = 8.865 Å
Sc ×3 at 0.0000 0.0000 0.0312; neighbours 14 H at 1.96–2.80 Å
H ×3 at 0.6667 0.3333 0.0825; neighbours 4 Sc at 1.96–2.50 Å
H ×3 at 0.0000 0.0000 0.2534; neighbours 4 Sc at 1.97–2.14 Å
H ×3 at 0.3333 0.6667 0.1328; neighbours 6 Sc at 2.11–2.80 Å
Volume 27.8 Å³ per formula unit, formation energy -0.461 eV/atom

ScH2
Space group Fm-3m (No. 225), 12 atoms in the conventional cell
Cell: a = 4.729 Å
Sc ×4 at 0.5000 0.5000 0.0000; neighbours 8 H at 2.05 Å
H ×8 at 0.7500 0.2500 0.2500; neighbours 4 Sc at 2.05 Å
Volume 26.4 Å³ per formula unit, formation energy -0.722 eV/atom

H2Se
Space group Imm2 (No. 44), 6 atoms in the conventional cell
Cell: a = 4.685 Å, b = 5.384 Å, c = 4.217 Å
H ×4 at 0.0000 0.8037 0.4139; neighbours 1 Se at 1.47 Å
Se ×2 at 0.5000 0.5000 0.6734; neighbours 2 H at 1.47 Å
Volume 53.2 Å³ per formula unit, formation energy 0.003 eV/atom

H6Si2Se
Space group P4_32_12 (No. 96), 72 atoms in the conventional cell
Cell: a = 8.173 Å, c = 15.292 Å
Si ×8 at 0.2651 0.0989 0.3520; neighbours 3 H at 1.47 Å, 1 Se at 2.29 Å
Si ×8 at 0.6607 0.2245 0.0894; neighbours 3 H at 1.47 Å, 1 Se at 2.28 Å
H ×8 at 0.3847 0.0876 0.4237; neighbours 1 Si at 1.47 Å
H ×8 at 0.1045 0.1560 0.3837; neighbours 1 Si at 1.47 Å
H ×8 at 0.2472 0.9433 0.3042; neighbours 1 Si at 1.47 Å
H ×8 at 0.2315 0.3191 0.0753; neighbours 1 Si at 1.47 Å
H ×8 at 0.8934 0.9036 0.3387; neighbours 1 Si at 1.48 Å
H ×8 at 0.6092 0.9697 0.3138; neighbours 1 Si at 1.48 Å
Se ×8 at 0.7104 0.6285 0.2416; neighbours 2 Si at 2.28 Å
Volume 127.7 Å³ per formula unit, formation energy -0.093 eV/atom